## Crystal structures (calculated, from a machine-learned potential, ±1.2 kcal/mol per atom)

ZnAu2H24C12N4S8Cl4
Space group C2/c (No. 15), 220 atoms in the conventional cell
Cell: a = 15.436 Å, b = 10.170 Å, c = 18.338 Å, β = 108.20 °
Zn ×4 at 0.0000 0.5297 0.2500; neighbours 4 Cl at 2.28–2.31 Å
H ×8 at 0.5609 0.3785 0.6469; neighbours 1 C at 1.09 Å
H ×8 at 0.5622 0.2042 0.6526; neighbours 1 C at 1.08 Å
H ×8 at 0.4860 0.2931 0.6882; neighbours 1 C at 1.09 Å
H ×8 at 0.3532 0.1338 0.5332; neighbours 1 C at 1.09 Å
H ×8 at 0.4676 0.0802 0.5682; neighbours 1 C at 1.09 Å
H ×8 at 0.9275 0.6541 0.4755; neighbours 1 C at 1.09 Å
H ×8 at 0.7575 0.5879 0.4141; neighbours 1 C at 1.09 Å
H ×8 at 0.7025 0.6487 0.3204; neighbours 1 C at 1.09 Å
H ×8 at 0.8187 0.5988 0.3460; neighbours 1 C at 1.09 Å
H ×8 at 0.6366 0.3311 0.2376; neighbours 1 C at 1.09 Å
H ×8 at 0.6788 0.4791 0.2097; neighbours 1 C at 1.09 Å
H ×8 at 0.5916 0.4838 0.2551; neighbours 1 C at 1.09 Å
Au ×8 at 0.3276 0.6193 0.4587; neighbours 4 S at 2.33–2.35 Å
C ×8 at 0.4098 0.3900 0.5355; neighbours 1 N at 1.30 Å, 2 S at 1.73 Å
C ×8 at 0.5194 0.2910 0.6440; neighbours 3 H at 1.08 Å, 1 N at 1.46 Å
C ×8 at 0.4226 0.1545 0.5336; neighbours 3 H at 1.09 Å, 1 N at 1.47 Å
C ×8 at 0.7563 0.3433 0.3687; neighbours 1 N at 1.30 Å, 2 S at 1.72 Å
C ×8 at 0.7527 0.5788 0.3537; neighbours 3 H at 1.09 Å, 1 N at 1.46 Å
C ×8 at 0.6530 0.4336 0.2525; neighbours 3 H at 1.09 Å, 1 N at 1.46 Å
S ×8 at 0.9363 0.0469 0.5724; neighbours 1 C at 1.73 Å, 1 Au at 2.35 Å
S ×8 at 0.3218 0.3900 0.4496; neighbours 1 C at 1.73 Å, 1 Au at 2.34 Å
S ×8 at 0.8373 0.3499 0.4589; neighbours 1 C at 1.74 Å, 1 Au at 2.35 Å
S ×8 at 0.7231 0.1837 0.3426; neighbours 1 C at 1.72 Å, 1 Au at 2.33 Å
N ×8 at 0.4506 0.2835 0.5686; neighbours 3 C at 1.30–1.47 Å
N ×8 at 0.7224 0.4460 0.3272; neighbours 3 C at 1.30–1.46 Å
Cl ×8 at 0.1294 0.4011 0.2936; neighbours 1 Zn at 2.31 Å
Cl ×8 at 0.9866 0.6513 0.3501; neighbours 1 Zn at 2.28 Å
Volume 683.7 Å³ per formula unit, formation energy −246 kcal/mol

AuH9C3PS3Cl
Space group Pbca (No. 61), 144 atoms in the conventional cell
Cell: a = 6.519 Å, b = 15.580 Å, c = 18.141 Å
P ×8 at 0.7746 0.1179 0.6456; neighbours 3 S at 2.07–2.09 Å, 1 Au at 2.23 Å
H ×8 at 0.0569 0.4605 0.9292; neighbours 1 C at 1.09 Å
H ×8 at 0.0893 0.1470 0.2969; neighbours 1 C at 1.09 Å
H ×8 at 0.8093 0.7723 0.9453; neighbours 1 C at 1.09 Å
H ×8 at 0.9200 0.2198 0.0628; neighbours 1 C at 1.09 Å
H ×8 at 0.2906 0.7729 0.7422; neighbours 1 C at 1.09 Å
H ×8 at 0.1861 0.5766 0.4122; neighbours 1 C at 1.09 Å
H ×8 at 0.3431 0.1816 0.3190; neighbours 1 C at 1.09 Å
H ×8 at 0.2224 0.4353 0.0048; neighbours 1 C at 1.09 Å
H ×8 at 0.5301 0.1979 0.9930; neighbours 1 C at 1.09 Å
Au ×8 at 0.2243 0.9692 0.2569; neighbours 1 P at 2.23 Å, 1 Cl at 2.31 Å
C ×8 at 0.8054 0.7987 0.7025; neighbours 3 H at 1.09 Å, 1 S at 1.81 Å
C ×8 at 0.0482 0.2640 0.0567; neighbours 3 H at 1.09 Å, 1 S at 1.81 Å
C ×8 at 0.7150 0.4602 0.5512; neighbours 3 H at 1.09 Å, 1 S at 1.81 Å
S ×8 at 0.4284 0.7784 0.3576; neighbours 1 C at 1.81 Å, 1 P at 2.09 Å
S ×8 at 0.9310 0.6666 0.8636; neighbours 1 C at 1.81 Å, 1 P at 2.07 Å
S ×8 at 0.1863 0.4313 0.4558; neighbours 1 C at 1.81 Å, 1 P at 2.07 Å
Cl ×8 at 0.7857 0.9396 0.8435; neighbours 1 Au at 2.31 Å
Volume 230.3 Å³ per formula unit, formation energy −92 kcal/mol

KAuC2N2Cl2O
Space group C2/c (No. 15), 36 atoms in the conventional cell
Cell: a = 16.593 Å, b = 7.520 Å, c = 6.314 Å, β = 101.52 °
K ×4 at 0.5000 0.1714 0.7500; neighbours 4 N at 2.80–2.82 Å, 2 O at 2.93 Å, 2 Cl at 3.22 Å
Au ×4 at 0.7500 0.7500 0.0000; neighbours 2 C at 1.99 Å, 2 Cl at 2.28 Å
C ×8 at 0.8511 0.6744 0.2058; neighbours 1 N at 1.16 Å, 1 Au at 1.99 Å
N ×8 at 0.9096 0.6309 0.3281; neighbours 1 C at 1.16 Å, 2 K at 2.80–2.82 Å
Cl ×8 at 0.8276 0.8612 0.7697; neighbours 1 Au at 2.28 Å, 1 K at 3.22 Å
O ×4 at 0.0000 0.0000 0.5000; neighbours 2 K at 2.93 Å
Volume 193.0 Å³ per formula unit, formation energy 14 kcal/mol